Crystal structures (computed, from a machine-learned potential, ±0.05 eV per atom)

### VH9C3O4
Space group P-1 (No. 2), 68 atoms in the conventional cell
Cell: a = 8.346 Å, b = 8.457 Å, c = 9.579 Å, α = 103.13 °, β = 96.68 °, γ = 112.26 °
V ×2; neighbours 6 O at 1.59–2.27 Å
V ×2; neighbours 6 O at 1.59–2.25 Å
H ×2; neighbours 1 C at 1.09 Å
H ×2; neighbours 1 C at 1.09 Å
H ×2; neighbours 1 C at 1.09 Å
H ×2; neighbours 1 C at 1.09 Å
H ×2; neighbours 1 C at 1.09 Å
H ×2; neighbours 1 C at 1.09 Å
H ×2; neighbours 1 C at 1.09 Å
H ×2; neighbours 1 C at 1.09 Å
H ×2; neighbours 1 C at 1.09 Å
H ×2; neighbours 1 C at 1.09 Å
H ×2; neighbours 1 C at 1.09 Å
H ×2; neighbours 1 C at 1.09 Å
H ×2; neighbours 1 C at 1.09 Å
H ×2; neighbours 1 C at 1.09 Å
H ×2; neighbours 1 C at 1.09 Å
H ×2; neighbours 1 C at 1.09 Å
H ×2; neighbours 1 C at 1.09 Å
H ×2; neighbours 1 C at 1.09 Å
C ×2; neighbours 3 H at 1.09 Å, 1 O at 1.42 Å
C ×2; neighbours 3 H at 1.09 Å, 1 O at 1.42 Å
C ×2; neighbours 3 H at 1.09 Å, 1 O at 1.42 Å
C ×2; neighbours 3 H at 1.09 Å, 1 O at 1.42 Å
C ×2; neighbours 3 H at 1.09 Å, 1 O at 1.41 Å
C ×2; neighbours 3 H at 1.09 Å, 1 O at 1.41 Å
O ×2; neighbours 1 V at 1.59 Å
O ×2; neighbours 1 C at 1.42 Å, 2 V at 1.86–2.25 Å
O ×2; neighbours 1 V at 1.59 Å
O ×2; neighbours 1 C at 1.41 Å, 1 V at 1.79 Å
O ×2; neighbours 1 C at 1.41 Å, 1 V at 1.79 Å
O ×2; neighbours 1 C at 1.42 Å, 2 V at 1.98–2.04 Å
O ×2; neighbours 1 C at 1.42 Å, 2 V at 1.86–2.27 Å
O ×2; neighbours 1 C at 1.42 Å, 2 V at 1.97–2.03 Å
Volume 148.4 Å³ per formula unit, formation energy -12.60 eV per formula unit

---

### Ca8P6O29
Space group P-1 (No. 2), 86 atoms in the conventional cell
Cell: a = 6.799 Å, b = 9.384 Å, c = 19.022 Å, α = 99.12 °, β = 90.21 °, γ = 90.06 °
Ca ×2; neighbours 8 O at 2.34–2.83 Å
Ca ×2; neighbours 9 O at 2.35–2.70 Å
Ca ×2; neighbours 8 O at 2.26–2.93 Å
Ca ×2; neighbours 6 O at 2.24–2.48 Å
Ca ×2; neighbours 8 O at 2.36–3.02 Å
Ca ×2; neighbours 7 O at 2.23–2.81 Å
Ca ×2; neighbours 7 O at 2.28–2.94 Å
Ca ×2; neighbours 7 O at 2.30–3.08 Å
P ×2; neighbours 4 O at 1.53 Å
P ×2; neighbours 4 O at 1.53–1.54 Å
P ×2; neighbours 4 O at 1.52–1.57 Å
P ×2; neighbours 4 O at 1.53 Å
P ×2; neighbours 4 O at 1.52–1.55 Å
P ×2; neighbours 4 O at 1.52–1.59 Å
O ×2; neighbours 1 P at 1.54 Å, 3 Ca at 2.39–2.69 Å
O ×2; neighbours 1 P at 1.53 Å, 3 Ca at 2.37–2.70 Å
O ×2; neighbours 1 P at 1.53 Å, 3 Ca at 2.25–2.65 Å
O ×2; neighbours 1 P at 1.54 Å, 3 Ca at 2.23–2.83 Å
O ×2; neighbours 1 P at 1.54 Å, 2 Ca at 2.36–2.39 Å
O ×2; neighbours 1 P at 1.52 Å, 1 Ca at 2.28 Å
O ×2; neighbours 1 P at 1.54 Å, 3 Ca at 2.33–2.64 Å
O ×2; neighbours 1 P at 1.54 Å, 3 Ca at 2.35–3.02 Å
O ×2; neighbours 1 P at 1.55 Å, 1 Ca at 2.93 Å
O ×2; neighbours 1 P at 1.53 Å, 1 Ca at 2.48 Å
O ×2; neighbours 1 P at 1.53 Å, 3 Ca at 2.35–2.46 Å
O ×2; neighbours 1 P at 1.54 Å, 3 Ca at 2.36–2.47 Å
O ×2; neighbours 1 P at 1.54 Å, 3 Ca at 2.31–2.41 Å
O ×2; neighbours 1 P at 1.53 Å, 2 Ca at 2.37–2.42 Å
O ×2; neighbours 1 P at 1.55 Å, 4 Ca at 2.36–3.08 Å
O ×2; neighbours 1 P at 1.57 Å, 3 Ca at 2.37–2.44 Å
O ×2; neighbours 1 P at 1.53 Å, 3 Ca at 2.35–2.86 Å
O ×2; neighbours 1 P at 1.54 Å, 3 Ca at 2.34–2.59 Å
O ×2; neighbours 1 P at 1.52 Å, 2 Ca at 2.26–2.40 Å
O ×2; neighbours 1 P at 1.52 Å, 2 Ca at 2.27–2.31 Å
O ×2; neighbours 1 P at 1.53 Å, 2 Ca at 2.30–2.40 Å
O ×2; neighbours 1 P at 1.53 Å, 2 Ca at 2.35–2.46 Å
O ×2; neighbours 1 P at 1.59 Å
O ×2; neighbours 1 P at 1.52 Å, 2 Ca at 2.24–2.49 Å
O ×2; neighbours 1 Ca at 2.68 Å
O ×2; neighbours 1 O at 1.20 Å, 2 Ca at 2.75–2.94 Å
O ×2; neighbours 1 O at 1.20 Å
O ×2; neighbours 1 O at 1.20 Å
O ×2; neighbours 1 O at 1.20 Å
Volume 599.1 Å³ per formula unit, formation energy -112.94 eV per formula unit

---

Crystal structure (±0.03 eV/atom)

### AlP3O9
Space group P2_1/c (No. 14), 52 atoms in the conventional cell
Cell: a = 6.080 Å, b = 15.027 Å, c = 8.177 Å, β = 105.18 °
Al ×4; neighbours 6 O at 1.85–1.90 Å
P ×4; neighbours 4 O at 1.47–1.59 Å
P ×4; neighbours 4 O at 1.48–1.59 Å
P ×4; neighbours 4 O at 1.48–1.59 Å
O ×4; neighbours 1 P at 1.48 Å, 1 Al at 1.87 Å
O ×4; neighbours 1 P at 1.48 Å, 1 Al at 1.87 Å
O ×4; neighbours 1 P at 1.47 Å, 1 Al at 1.85 Å
O ×4; neighbours 1 P at 1.48 Å, 1 Al at 1.88 Å
O ×4; neighbours 1 P at 1.48 Å, 1 Al at 1.88 Å
O ×4; neighbours 1 P at 1.48 Å, 1 Al at 1.90 Å
O ×4; neighbours 2 P at 1.58 Å
O ×4; neighbours 2 P at 1.59 Å
O ×4; neighbours 2 P at 1.59 Å
Volume 180.3 Å³ per formula unit, formation energy -2.693 eV/atom